Crystal structures (calculated, ±0.7 kcal/mol per atom)

Li4Ni3Ti2V3O16
Space group P1 (No. 1), 28 atoms in the conventional cell
Cell: a = 5.790 Å, b = 5.804 Å, c = 9.481 Å, α = 89.74 °, β = 89.94 °, γ = 60.10 °
Li ×1 at 0.3445 0.3413 0.8976; neighbours 4 O at 1.88–1.94 Å
Li ×1 at 0.9856 0.0079 0.9887; neighbours 4 O at 1.79–1.99 Å
Li ×1 at 0.9950 0.9919 0.4970; neighbours 4 O at 1.84–1.93 Å
Li ×1 at 0.6847 0.6674 0.4065; neighbours 4 O at 1.89–1.99 Å
Ti ×1 at 0.3291 0.3333 0.5110; neighbours 6 O at 1.80–2.32 Å
Ti ×1 at 0.6464 0.6425 0.9925; neighbours 6 O at 1.82–2.19 Å
V ×1 at 0.6396 0.1854 0.2341; neighbours 6 O at 1.73–2.20 Å, 1 V at 2.84 Å
V ×1 at 0.1407 0.6597 0.2053; neighbours 6 O at 1.76–2.21 Å, 1 V at 2.84 Å
V ×1 at 0.8170 0.8207 0.7383; neighbours 6 O at 1.75–2.22 Å
Ni ×1 at 0.1713 0.1656 0.2047; neighbours 6 O at 2.00–2.10 Å
Ni ×1 at 0.8292 0.3402 0.7073; neighbours 6 O at 1.98–2.15 Å
Ni ×1 at 0.3398 0.8300 0.7075; neighbours 6 O at 1.98–2.13 Å
O ×1 at 0.6585 0.1635 0.5943; neighbours 1 Ti at 1.83 Å, 1 Li at 1.93 Å, 1 Ni at 2.05 Å, 1 V at 2.20 Å
O ×1 at 0.5088 0.4729 0.3335; neighbours 2 V at 1.73–2.21 Å, 1 Li at 1.99 Å, 1 Ti at 2.32 Å
O ×1 at 0.3597 0.3311 0.1020; neighbours 2 V at 1.88–1.95 Å, 1 Li at 1.94 Å, 1 Ni at 2.02 Å
O ×1 at 0.9806 0.0037 0.3028; neighbours 2 V at 1.83–1.97 Å, 1 Li at 1.84 Å, 1 Ni at 2.00 Å
O ×1 at 0.9877 0.9874 0.8000; neighbours 1 Li at 1.79 Å, 1 V at 1.79 Å, 2 Ni at 1.98 Å
O ×1 at 0.1659 0.6580 0.5943; neighbours 1 Ti at 1.82 Å, 1 Li at 1.91 Å, 1 Ni at 2.04 Å, 1 V at 2.22 Å
O ×1 at 0.5016 0.0339 0.3353; neighbours 1 V at 1.74 Å, 1 Li at 1.96 Å, 1 Ni at 2.08 Å, 1 Ti at 2.25 Å
O ×1 at 0.0516 0.4982 0.3342; neighbours 1 V at 1.76 Å, 1 Li at 1.97 Å, 1 Ni at 2.10 Å, 1 Ti at 2.18 Å
O ×1 at 0.8303 0.8306 0.0996; neighbours 2 V at 1.85–2.20 Å, 1 Li at 1.97 Å, 1 Ti at 2.13 Å
O ×1 at 0.1646 0.1671 0.5850; neighbours 1 Ti at 1.80 Å, 1 Li at 1.92 Å, 2 Ni at 2.05 Å
O ×1 at 0.9719 0.5339 0.8453; neighbours 1 V at 1.76 Å, 1 Li at 1.93 Å, 1 Ni at 2.15 Å, 1 Ti at 2.17 Å
O ×1 at 0.5323 0.9726 0.8448; neighbours 1 V at 1.75 Å, 1 Li at 1.92 Å, 1 Ni at 2.13 Å, 1 Ti at 2.19 Å
O ×1 at 0.6888 0.6893 0.6055; neighbours 1 V at 1.81 Å, 1 Li at 1.89 Å, 2 Ni at 2.01 Å
O ×1 at 0.8262 0.3300 0.0939; neighbours 1 Ti at 1.84 Å, 1 Li at 1.91 Å, 1 Ni at 2.03 Å, 1 V at 2.13 Å
O ×1 at 0.5245 0.5248 0.8487; neighbours 1 Ti at 1.82 Å, 1 Li at 1.88 Å, 2 Ni at 2.04 Å
O ×1 at 0.3245 0.8167 0.0979; neighbours 1 Ti at 1.90 Å, 1 V at 1.99 Å, 1 Li at 1.99 Å, 1 Ni at 2.03 Å
Volume 276.2 Å³ per formula unit, formation energy −1509 kcal/mol

Li4Ni3Ti3V2O16
Space group Cm (No. 8), 56 atoms in the conventional cell
Cell: a = 10.104 Å, b = 5.824 Å, c = 9.417 Å, β = 90.29 °
Li ×2 at 0.3303 0.0000 0.0965; neighbours 4 O at 1.89–2.00 Å
Li ×2 at 0.0046 0.0000 0.0156; neighbours 4 O at 1.78–2.02 Å
Li ×2 at 0.0057 0.0000 0.5052; neighbours 4 O at 1.79–2.00 Å
Li ×2 at 0.1622 0.5000 0.5949; neighbours 4 O at 1.88–1.97 Å
Ti ×4 at 0.3993 0.7510 0.7776; neighbours 6 O at 1.80–2.27 Å
Ti ×2 at 0.3203 0.5000 0.2640; neighbours 6 O at 1.84–2.30 Å
V ×2 at 0.3377 0.0000 0.4958; neighbours 6 O at 1.74–2.16 Å
V ×2 at 0.1419 0.5000 0.0123; neighbours 6 O at 1.74–2.22 Å
Ni ×2 at 0.1692 0.0000 0.7905; neighbours 6 O at 1.96–2.09 Å
Ni ×4 at 0.0909 0.2549 0.2913; neighbours 6 O at 1.94–2.14 Å
O ×4 at 0.4136 0.7663 0.4145; neighbours 1 V at 1.74 Å, 1 Li at 2.00 Å, 1 Ni at 2.14 Å, 1 Ti at 2.30 Å
O ×2 at 0.4782 0.0000 0.6621; neighbours 1 Li at 1.97 Å, 2 Ti at 1.98 Å, 1 V at 2.11 Å
O ×2 at 0.3427 0.0000 0.8967; neighbours 1 Li at 1.89 Å, 2 Ti at 1.92 Å, 1 Ni at 2.01 Å
O ×2 at 0.4962 0.5000 0.6944; neighbours 1 Li at 1.79 Å, 2 Ti at 1.93 Å, 1 Ni at 1.96 Å
O ×2 at 0.4972 0.5000 0.2048; neighbours 1 Li at 1.78 Å, 1 Ti at 1.87 Å, 2 Ni at 1.94 Å
O ×4 at 0.2610 0.7723 0.6566; neighbours 1 Ti at 1.80 Å, 1 Li at 1.96 Å, 1 Ni at 2.05 Å, 1 V at 2.16 Å
O ×2 at 0.3348 0.5000 0.9005; neighbours 2 Ti at 1.98 Å, 1 Li at 2.02 Å, 1 V at 2.22 Å
O ×2 at 0.1808 0.0000 0.4182; neighbours 1 V at 1.74 Å, 1 Li at 1.95 Å, 2 Ni at 2.11 Å
O ×4 at 0.2460 0.2798 0.1483; neighbours 1 Ti at 1.84 Å, 1 Li at 1.90 Å, 1 Ni at 2.08 Å, 1 V at 2.09 Å
O ×2 at 0.1813 0.5000 0.3959; neighbours 1 Ti at 1.88 Å, 1 Li at 1.88 Å, 2 Ni at 1.96 Å
O ×4 at 0.0865 0.2643 0.9116; neighbours 1 V at 1.76 Å, 1 Li at 2.01 Å, 1 Ni at 2.09 Å, 1 Ti at 2.27 Å
O ×2 at 0.0228 0.5000 0.1451; neighbours 1 V at 1.74 Å, 1 Li at 2.00 Å, 2 Ni at 2.10 Å
Volume 277.1 Å³ per formula unit, formation energy −1562 kcal/mol

Li4Ni2Ti3V3O16
Space group P1 (No. 1), 28 atoms in the conventional cell
Cell: a = 5.798 Å, b = 5.817 Å, c = 9.597 Å, α = 90.01 °, β = 90.37 °, γ = 119.78 °
Li ×1 at 0.6546 0.3344 0.1044; neighbours 4 O at 1.93–2.04 Å
Li ×1 at 0.0183 0.0149 0.0050; neighbours 4 O at 1.76–1.97 Å
Li ×1 at 0.9826 0.0078 0.5046; neighbours 4 O at 1.75–1.95 Å
Li ×1 at 0.3427 0.6802 0.6006; neighbours 4 O at 1.92–1.99 Å
Ti ×1 at 0.8797 0.6609 0.7787; neighbours 6 O at 1.79–2.29 Å, 1 V at 2.89 Å
Ti ×1 at 0.3462 0.2067 0.7783; neighbours 6 O at 1.83–2.15 Å, 1 V at 2.90 Å
Ti ×1 at 0.1654 0.8204 0.2663; neighbours 6 O at 1.82–2.20 Å, 2 V at 2.88 Å
V ×1 at 0.8026 0.1306 0.7972; neighbours 6 O at 1.71–2.18 Å, 2 Ti at 2.89 Å
V ×1 at 0.1725 0.3300 0.2960; neighbours 6 O at 1.75–2.08 Å, 1 V at 2.85 Å, 1 Ti at 2.89 Å
V ×1 at 0.6602 0.8206 0.2940; neighbours 6 O at 1.76–2.06 Å, 1 V at 2.85 Å, 1 Ti at 2.88 Å
Ni ×1 at 0.6673 0.3287 0.5140; neighbours 6 O at 2.03–2.14 Å
Ni ×1 at 0.3226 0.6588 0.0152; neighbours 6 O at 2.06–2.14 Å
O ×1 at 0.8162 0.6833 0.3958; neighbours 1 V at 1.76 Å, 1 Li at 1.94 Å, 1 Ni at 2.13 Å, 1 Ti at 2.17 Å
O ×1 at 0.5246 0.4968 0.6664; neighbours 2 Ti at 1.83–2.08 Å, 1 Li at 1.94 Å, 1 Ni at 2.14 Å
O ×1 at 0.6698 0.3439 0.8920; neighbours 2 Ti at 1.96 Å, 1 V at 1.98 Å, 1 Li at 2.04 Å
O ×1 at 0.9967 0.9987 0.6866; neighbours 1 Li at 1.75 Å, 2 Ti at 1.95–1.97 Å, 1 V at 1.96 Å
O ×1 at 0.9897 0.0006 0.1872; neighbours 1 Li at 1.76 Å, 1 Ti at 1.94 Å, 2 V at 1.96 Å
O ×1 at 0.3099 0.1771 0.3979; neighbours 1 V at 1.75 Å, 1 Li at 1.95 Å, 1 Ni at 2.11 Å, 1 Ti at 2.20 Å
O ×1 at 0.9763 0.4799 0.6651; neighbours 1 Ti at 1.79 Å, 1 Li at 1.95 Å, 1 Ni at 2.12 Å, 1 V at 2.18 Å
O ×1 at 0.5150 0.0396 0.6675; neighbours 1 Li at 1.92 Å, 1 V at 1.92 Å, 1 Ti at 2.00 Å, 1 Ni at 2.08 Å
O ×1 at 0.1673 0.8469 0.8965; neighbours 2 Ti at 1.85–2.15 Å, 1 Li at 1.91 Å, 1 Ni at 2.07 Å
O ×1 at 0.8292 0.1628 0.3904; neighbours 1 Li at 1.89 Å, 2 V at 1.96 Å, 1 Ni at 2.03 Å
O ×1 at 0.4749 0.9678 0.1681; neighbours 1 Ti at 1.83 Å, 1 Li at 1.95 Å, 1 V at 2.06 Å, 1 Ni at 2.14 Å
O ×1 at 0.0194 0.5125 0.1679; neighbours 1 Ti at 1.82 Å, 1 Li at 1.93 Å, 1 V at 2.08 Å, 1 Ni at 2.12 Å
O ×1 at 0.3192 0.6741 0.3939; neighbours 1 Ti at 1.94 Å, 2 V at 1.98 Å, 1 Li at 1.99 Å
O ×1 at 0.6805 0.8540 0.8995; neighbours 1 V at 1.71 Å, 1 Li at 1.97 Å, 1 Ni at 2.13 Å, 1 Ti at 2.29 Å
O ×1 at 0.4697 0.5171 0.1686; neighbours 1 Li at 1.95 Å, 2 V at 1.95 Å, 1 Ni at 2.06 Å
O ×1 at 0.1554 0.3223 0.8938; neighbours 1 Li at 1.89 Å, 1 Ti at 1.91 Å, 1 V at 2.00 Å, 1 Ni at 2.06 Å
Volume 280.9 Å³ per formula unit, formation energy −1639 kcal/mol

Li4Ni3Ti3W2O16
Space group P1 (No. 1), 28 atoms in the conventional cell
Cell: a = 5.846 Å, b = 5.854 Å, c = 9.581 Å, α = 89.66 °, β = 89.28 °, γ = 60.26 °
Li ×1 at 0.6716 0.6635 0.9011; neighbours 4 O at 1.91–1.96 Å
Li ×1 at 0.0134 0.9965 0.9839; neighbours 4 O at 1.77–2.08 Å
Li ×1 at 0.9961 0.0048 0.4949; neighbours 4 O at 1.80–1.96 Å
Li ×1 at 0.3332 0.3285 0.4082; neighbours 4 O at 1.90–2.01 Å
Ti ×1 at 0.8109 0.3450 0.2196; neighbours 6 O at 1.85–2.18 Å
Ti ×1 at 0.8265 0.8357 0.2155; neighbours 6 O at 1.91–2.03 Å
Ti ×1 at 0.6492 0.1661 0.7240; neighbours 6 O at 1.88–2.19 Å
Ni ×1 at 0.3438 0.8275 0.2093; neighbours 6 O at 1.99–2.09 Å
Ni ×1 at 0.1590 0.1829 0.7108; neighbours 6 O at 1.95–2.18 Å
Ni ×1 at 0.1648 0.6598 0.7115; neighbours 6 O at 1.95–2.19 Å
W ×1 at 0.6565 0.6731 0.4942; neighbours 6 O at 1.80–2.13 Å
W ×1 at 0.3121 0.3438 0.9851; neighbours 6 O at 1.88–2.15 Å
O ×1 at 0.8249 0.3435 0.5902; neighbours 1 W at 1.91 Å, 1 Li at 1.95 Å, 1 Ni at 2.06 Å, 1 Ti at 2.19 Å
O ×1 at 0.9601 0.5192 0.3392; neighbours 2 Ti at 2.00 Å, 1 Li at 2.01 Å, 1 W at 2.13 Å
O ×1 at 0.6913 0.6535 0.1049; neighbours 2 Ti at 1.92 Å, 1 Li at 1.96 Å, 1 Ni at 2.02 Å
O ×1 at 0.9956 0.0053 0.3066; neighbours 1 Li at 1.80 Å, 2 Ti at 1.92 Å, 1 Ni at 1.99 Å
O ×1 at 0.9881 0.0057 0.7997; neighbours 1 Li at 1.77 Å, 1 Ti at 1.88 Å, 2 Ni at 1.95 Å
O ×1 at 0.8242 0.8345 0.5918; neighbours 1 W at 1.92 Å, 1 Li at 1.96 Å, 1 Ni at 2.09 Å, 1 Ti at 2.11 Å
O ×1 at 0.5286 0.5065 0.3433; neighbours 1 Ti at 1.85 Å, 1 Li at 1.98 Å, 1 Ni at 2.08 Å, 1 W at 2.09 Å
O ×1 at 0.5350 0.9589 0.3420; neighbours 1 Ti at 1.91 Å, 1 Li at 1.98 Å, 1 W at 2.06 Å, 1 Ni at 2.09 Å
O ×1 at 0.6687 0.1682 0.1036; neighbours 2 Ti at 1.97–2.00 Å, 1 Li at 2.08 Å, 1 W at 2.15 Å
O ×1 at 0.3410 0.8284 0.5820; neighbours 1 W at 1.80 Å, 1 Li at 1.95 Å, 2 Ni at 2.13–2.18 Å
O ×1 at 0.4894 0.0329 0.8482; neighbours 1 Ti at 1.89 Å, 1 Li at 1.95 Å, 1 W at 2.06 Å, 1 Ni at 2.15 Å
O ×1 at 0.4965 0.4636 0.8543; neighbours 1 Li at 1.96 Å, 1 Ti at 1.96 Å, 1 W at 1.98 Å, 1 Ni at 2.19 Å
O ×1 at 0.3562 0.3249 0.6056; neighbours 1 Ti at 1.88 Å, 1 Li at 1.90 Å, 2 Ni at 1.99 Å
O ×1 at 0.1710 0.1744 0.0937; neighbours 1 W at 1.88 Å, 1 Li at 2.01 Å, 1 Ni at 2.08 Å, 1 Ti at 2.18 Å
O ×1 at 0.0363 0.4810 0.8513; neighbours 1 Li at 1.91 Å, 1 W at 1.91 Å, 2 Ni at 2.03 Å
O ×1 at 0.1562 0.6723 0.0935; neighbours 1 Li at 1.96 Å, 1 W at 1.97 Å, 1 Ti at 2.03 Å, 1 Ni at 2.07 Å
Volume 284.7 Å³ per formula unit, formation energy −1517 kcal/mol

LiTl4Ni4O12
Space group P1 (No. 1), 21 atoms in the conventional cell
Cell: a = 5.239 Å, b = 5.424 Å, c = 7.791 Å, α = 87.94 °, β = 87.63 °, γ = 89.74 °
Li ×1 at 0.8641 0.8782 0.0603; neighbours 4 O at 1.77–1.91 Å
Tl ×1 at 0.5188 0.4443 0.7435; neighbours 8 O at 2.18–2.84 Å
Tl ×1 at 0.0394 0.0868 0.2877; neighbours 8 O at 2.15–3.13 Å
Tl ×1 at 0.4744 0.5608 0.2369; neighbours 8 O at 2.19–3.04 Å
Tl ×1 at 0.9886 0.9461 0.7293; neighbours 8 O at 2.19–3.00 Å
Ni ×1 at 0.4762 0.0042 0.9940; neighbours 6 O at 1.88–2.19 Å
Ni ×1 at 0.5128 0.0042 0.4962; neighbours 6 O at 2.01–2.13 Å
Ni ×1 at 0.0067 0.5129 0.5040; neighbours 6 O at 1.88–2.28 Å
Ni ×1 at 0.9923 0.4761 0.9930; neighbours 6 O at 1.89–2.21 Å
O ×1 at 0.7202 0.7059 0.5648; neighbours 2 Ni at 1.88–2.01 Å, 3 Tl at 2.19–3.04 Å
O ×1 at 0.6933 0.6692 0.9387; neighbours 1 Li at 1.77 Å, 2 Ni at 1.93–2.19 Å, 3 Tl at 2.21–2.64 Å
O ×1 at 0.1973 0.8036 0.4527; neighbours 2 Ni at 1.89–2.03 Å, 3 Tl at 2.15–2.57 Å
O ×1 at 0.8163 0.2187 0.5502; neighbours 2 Ni at 1.90–2.04 Å, 3 Tl at 2.21–2.47 Å
O ×1 at 0.7886 0.1719 0.9282; neighbours 1 Li at 1.91 Å, 2 Ni at 1.92–2.06 Å, 2 Tl at 2.23–2.50 Å
O ×1 at 0.3879 0.0499 0.7558; neighbours 2 Ni at 1.94–2.12 Å, 2 Tl at 2.19–2.25 Å
O ×1 at 0.1980 0.8065 0.0718; neighbours 1 Li at 1.80 Å, 2 Ni at 1.88–2.21 Å, 3 Tl at 2.35–3.00 Å
O ×1 at 0.6184 0.9537 0.2330; neighbours 1 Li at 1.88 Å, 2 Ni at 2.04–2.13 Å, 3 Tl at 2.26–3.13 Å
O ×1 at 0.8813 0.4583 0.2312; neighbours 2 Ni at 1.92–2.28 Å, 2 Tl at 2.20 Å
O ×1 at 0.2812 0.2968 0.0656; neighbours 2 Ni at 1.89–1.97 Å, 3 Tl at 2.26–2.84 Å
O ×1 at 0.1148 0.5446 0.7608; neighbours 2 Ni at 1.92–2.11 Å, 2 Tl at 2.18–2.28 Å
O ×1 at 0.3045 0.3239 0.4440; neighbours 2 Ni at 1.91–2.08 Å, 3 Tl at 2.19–2.73 Å
Volume 221.1 Å³ per formula unit, formation energy −460 kcal/mol

LiTl4Ni4O12
Space group P1 (No. 1), 21 atoms in the conventional cell
Cell: a = 5.168 Å, b = 5.478 Å, c = 7.905 Å, α = 88.46 °, β = 89.02 °, γ = 89.98 °
Li ×1 at 0.8611 0.2547 0.3598; neighbours 4 O at 1.83–1.89 Å
Tl ×1 at 0.4417 0.4420 0.2460; neighbours 9 O at 2.18–3.07 Å
Tl ×1 at 0.9842 0.0507 0.7491; neighbours 9 O at 2.16–3.12 Å
Tl ×1 at 0.5330 0.5637 0.7540; neighbours 8 O at 2.17–3.05 Å
Tl ×1 at 0.0160 0.8992 0.2259; neighbours 8 O at 2.18–2.93 Å
Ni ×1 at 0.5022 0.9975 0.9995; neighbours 6 O at 2.01–2.15 Å
Ni ×1 at 0.4918 0.0092 0.5047; neighbours 6 O at 2.02–2.17 Å
Ni ×1 at 0.0207 0.5299 0.5305; neighbours 5 O at 1.87–2.02 Å
Ni ×1 at 0.9932 0.4847 0.9935; neighbours 6 O at 1.87–1.92 Å
O ×1 at 0.2742 0.7290 0.4272; neighbours 2 Ni at 1.87–2.02 Å, 3 Tl at 2.27–3.05 Å
O ×1 at 0.2784 0.6881 0.0549; neighbours 2 Ni at 1.92–2.09 Å, 3 Tl at 2.18–2.80 Å
O ×1 at 0.8093 0.7999 0.5689; neighbours 2 Ni at 1.87–2.06 Å, 3 Tl at 2.21–2.93 Å
O ×1 at 0.1984 0.2494 0.4441; neighbours 1 Li at 1.88 Å, 2 Ni at 1.92–2.06 Å, 3 Tl at 2.23–2.83 Å
O ×1 at 0.1906 0.2055 0.0687; neighbours 2 Ni at 1.92–2.05 Å, 3 Tl at 2.24–2.91 Å
O ×1 at 0.6258 0.0459 0.2542; neighbours 1 Li at 1.89 Å, 2 Ni at 2.09–2.15 Å, 2 Tl at 2.18–2.37 Å
O ×1 at 0.8050 0.7711 0.9331; neighbours 2 Ni at 1.90–2.07 Å, 3 Tl at 2.27–2.69 Å
O ×1 at 0.3892 0.9540 0.7524; neighbours 2 Ni at 2.03–2.07 Å, 3 Tl at 2.16–3.12 Å
O ×1 at 0.1306 0.4488 0.7701; neighbours 2 Ni at 1.91–2.02 Å, 2 Tl at 2.17–2.32 Å
O ×1 at 0.7217 0.2853 0.9270; neighbours 2 Ni at 1.87–2.01 Å, 3 Tl at 2.25–3.03 Å
O ×1 at 0.8562 0.5218 0.2166; neighbours 1 Li at 1.83 Å, 1 Ni at 1.91 Å, 3 Tl at 2.19–3.07 Å
O ×1 at 0.7265 0.3196 0.5699; neighbours 1 Li at 1.83 Å, 2 Ni at 1.92–2.17 Å, 3 Tl at 2.23–3.03 Å
Volume 223.7 Å³ per formula unit, formation energy −464 kcal/mol

Li4NiV3O8
Space group R-3m (No. 166), 48 atoms in the conventional cell
Cell: a = 5.778 Å, c = 14.410 Å
Li ×3 at 0.3333 0.6667 0.1667; neighbours 6 O at 2.07 Å
Li ×9 at 0.8333 0.1667 0.1667; neighbours 6 O at 2.09–2.14 Å
V ×9 at 0.5000 0.5000 0.0000; neighbours 6 O at 1.97–2.02 Å
Ni ×3 at 0.6667 0.3333 0.3333; neighbours 6 O at 2.05 Å
O ×6 at 0.0000 0.0000 0.2543; neighbours 3 V at 2.02 Å, 3 Li at 2.09 Å
O ×18 at 0.4942 0.5058 0.2570; neighbours 2 V at 1.97 Å, 1 Ni at 2.05 Å, 3 Li at 2.07–2.14 Å
Volume 138.9 Å³ per formula unit, formation energy −864 kcal/mol
Same arrangement of atoms: Li4Cr3TiO8, Li4Cr3FeO8, Li4MgCo3O8, Li4Co3CrO8

Li2NiV3O8
Space group P31c (No. 159), 28 atoms in the conventional cell
Cell: a = 5.756 Å, c = 9.573 Å
Li ×2 at 0.3333 0.6667 0.8990; neighbours 4 O at 1.92 Å
Li ×2 at 0.0000 0.0000 0.9942; neighbours 4 O at 1.77–1.93 Å
V ×6 at 0.1350 0.7955 0.2130; neighbours 6 O at 1.75–2.15 Å, 2 V at 2.85 Å
Ni ×2 at 0.3333 0.6667 0.4930; neighbours 6 O at 2.04–2.14 Å
O ×6 at 0.1773 0.8560 0.6064; neighbours 2 V at 1.88–2.02 Å, 1 Li at 1.93 Å, 1 Ni at 2.04 Å
O ×6 at 0.0341 0.5322 0.3333; neighbours 2 V at 1.75–2.15 Å, 1 Li at 1.94 Å, 1 Ni at 2.14 Å
O ×2 at 0.3333 0.6667 0.1000; neighbours 1 Li at 1.92 Å, 3 V at 1.97 Å
O ×2 at 0.0000 0.0000 0.3096; neighbours 1 Li at 1.77 Å, 3 V at 1.94 Å
Volume 137.3 Å³ per formula unit, formation energy −743 kcal/mol